## Solid-state reactions, energies at 0 K (computed, from a machine-learned potential)

2 Li3N + 3 ZnCl2 ⟶ 6 LiCl + Zn3N2   -212 ± 13 kcal/mol
2 CsCl + BaS ⟶ Cs2S + BaCl2   32 ± 3 kcal/mol
2 Li3N + Lu2S3 ⟶ 3 Li2S + 2 LuN   -156 ± 10 kcal/mol
3 CdSe + Gd2Te3 ⟶ 3 CdTe + Gd2Se3   -30 ± 8 kcal/mol
3 SrO + Ga2S3 ⟶ 3 SrS + Ga2O3   -81 ± 6 kcal/mol
3 RbCl + GdBr3 ⟶ 3 RbBr + GdCl3   -15 ± 1.7 kcal/mol
Cs2S + 2 AgCl ⟶ 2 CsCl + Ag2S   -72 ± 4 kcal/mol
Mg3N2 + 3 CdI2 ⟶ 3 MgI2 + Cd3N2   43 ± 11 kcal/mol
6 LiF + Al2Te3 ⟶ 3 Li2Te + 2 AlF3   -19 ± 12 kcal/mol
2 CaBr2 + ZrS2 ⟶ 2 CaS + ZrBr4   48 ± 5 kcal/mol

---

2 Li3N + Gd2S3 → 3 Li2S + 2 GdN
Formation energies (eV): Li3N -1.74; Gd2S3 -11.97; Li2S -4.63; GdN -3.50.
ΔE = 3×(-4.63) + 2×(-3.50) − 2×(-1.74) − 1×(-11.97) = -5.44 ± 0.4 eV

3 CaS + 2 GdCl3 → 3 CaCl2 + Gd2S3
Formation energies (eV): CaS -4.9252; GdCl3 -10.5269; CaCl2 -8.3003; Gd2S3 -11.9737.
ΔE = 3×(-8.3003) + 1×(-11.9737) − 3×(-4.9252) − 2×(-10.5269) ≈ -1.05 ± 0.3 eV